## Relaxed crystal structure (calculated, ±0.05 eV/atom)

### K2H10N2TeO14
Space group P2_1/c (No. 14), 58 atoms in the conventional cell
Cell: a = 6.829 Å, b = 7.080 Å, c = 13.136 Å, β = 101.03 °
K ×4; neighbours 9 O at 2.63–3.06 Å
Te ×2; neighbours 6 O at 1.91 Å
H ×4; neighbours 1 O at 0.99 Å
H ×4; neighbours 1 O at 0.99 Å
H ×4; neighbours 1 O at 0.99 Å
H ×4; neighbours 1 O at 0.97 Å
H ×4; neighbours 1 O at 0.97 Å
N ×4; neighbours 3 O at 1.24–1.27 Å
O ×4; neighbours 1 H at 0.99 Å, 1 Te at 1.92 Å, 1 K at 2.87 Å
O ×4; neighbours 1 H at 0.99 Å, 1 Te at 1.91 Å, 2 K at 2.81–2.83 Å
O ×4; neighbours 1 H at 0.99 Å, 1 Te at 1.91 Å, 1 K at 3.06 Å
O ×4; neighbours 1 N at 1.24 Å, 2 K at 2.63–2.71 Å
O ×4; neighbours 1 N at 1.24 Å, 2 K at 2.65–3.02 Å
O ×4; neighbours 1 N at 1.27 Å
O ×4; neighbours 2 H at 0.97 Å, 1 K at 2.77 Å
Volume 311.7 Å³ per formula unit, formation energy -1.086 eV/atom

* * *

## Relaxed crystal structures (±0.05 eV per atom)

### CaHfO3
Space group Pnma (No. 62), 20 atoms in the conventional cell
Cell: a = 5.726 Å, b = 7.954 Å, c = 5.549 Å
Ca ×4 at 0.4498 0.2500 0.5127
Hf ×4 at 0.0000 0.5000 0.5000
O ×4 at 0.9613 0.7500 0.6036
O ×8 at 0.7011 0.0548 0.6985
Volume 63.2 Å³ per formula unit, formation energy -18.63 eV per formula unit

---

### SmAl2
Space group Fd-3m (No. 227), 24 atoms in the conventional cell, origin choice 2
Cell: a = 7.911 Å
Sm ×8 at 0.3750 0.3750 0.3750
Al ×16 at 0.5000 0.0000 0.5000
Volume 61.9 Å³ per formula unit, formation energy -1.73 eV per formula unit

---

### Y2Co17C
Space group C2/m (No. 12), 40 atoms in the conventional cell
Cell: a = 9.438 Å, b = 8.404 Å, c = 6.259 Å, β = 98.89 °
Y ×4 at 0.1587 0.5000 0.8516
Co ×4 at 0.4044 0.5000 0.5975
Co ×4 at 0.8449 0.5000 0.6488
Co ×8 at 0.1002 0.2441 0.1514
Co ×4 at 0.0000 0.2811 0.5000
Co ×8 at 0.3557 0.3575 0.2115
Co ×2 at 0.0000 0.0000 0.0000
Co ×4 at 0.2500 0.7500 0.5000
C ×2 at 0.0000 0.5000 0.5000
Volume 245.2 Å³ per formula unit, formation energy -1.60 eV per formula unit

---

### PaO
Space group Fm-3m (No. 225), 8 atoms in the conventional cell
Cell: a = 4.894 Å
Pa ×4 at 0.0000 0.0000 0.5000
O ×4 at 0.0000 0.0000 0.0000
Volume 29.3 Å³ per formula unit, formation energy -5.34 eV per formula unit